## CoRP2O8 in P2_1/m (No. 11): R = Ti, V, Cr, Mn, Fe and Ni (calculated, ±0.03 eV per atom)

compound,a (Å),b (Å),c (Å),β (°),volume per formula unit (Å³),R–O distance (Å),formation energy (eV per formula unit)
CoTiP2O8,4.819,5.799,9.792,90.7,136.8,1.87,-30.26
CoVP2O8,4.775,5.779,9.687,91.5,133.6,1.78,-27.50
CoCrP2O8,4.720,5.671,9.612,91.9,128.6,1.92,-26.18
CoMnP2O8,4.709,5.763,9.657,91.3,131.0,1.85,-25.46
CoFeP2O8,4.771,5.769,9.672,91.0,133.1,1.91,-24.71
CoNiP2O8,4.643,5.645,9.587,91.1,125.6,1.83,-22.01

---

## Cu2ESn3S8 in R-3m (No. 166): E = Mn, Fe, Co and Ni (±0.7 kcal/mol per atom)

Cu2MnSn3S8: a 7.371 Å; c 17.880 Å; volume per formula unit 280.4 Å³; E–S distance 2.55 Å; formation energy from the elements −198 kcal/mol. Cu2FeSn3S8: a 7.235 Å; c 17.558 Å; volume per formula unit 265.3 Å³; E–S distance 2.35 Å; formation energy from the elements −170 kcal/mol. Cu2CoSn3S8: a 7.271 Å; c 17.521 Å; volume per formula unit 267.4 Å³; E–S distance 2.40 Å; formation energy from the elements −168 kcal/mol. Cu2NiSn3S8: a 7.300 Å; c 17.542 Å; volume per formula unit 269.9 Å³; E–S distance 2.44 Å; formation energy from the elements −173 kcal/mol.